## Relaxed crystal structures (computed, ±0.05 eV/atom)

### Sc3P2
Space group Pnma (No. 62), 20 atoms in the conventional cell
Cell: a = 10.086 Å, b = 3.699 Å, c = 10.018 Å
Sc ×4; neighbours 5 P at 2.66–3.17 Å, 10 Sc at 3.05–3.77 Å
Sc ×4; neighbours 5 P at 2.60–2.73 Å, 9 Sc at 3.05–3.70 Å
Sc ×4; neighbours 5 P at 2.66–2.70 Å, 11 Sc at 3.36–3.77 Å
P ×4; neighbours 7 Sc at 2.60–2.69 Å
P ×4; neighbours 8 Sc at 2.69–3.17 Å
Volume 93.4 Å³ per formula unit, formation energy −1.375 eV/atom

---

### RbV2I3O13
Space group Cc (No. 9), 76 atoms in the conventional cell
Cell: a = 16.180 Å, b = 10.218 Å, c = 8.015 Å, β = 119.54 °
Rb ×4; neighbours 10 O at 2.83–3.61 Å
V ×4; neighbours 6 O at 1.63–2.22 Å
V ×4; neighbours 6 O at 1.62–2.20 Å
I ×4; neighbours 3 O at 1.78–1.85 Å
I ×4; neighbours 3 O at 1.78–1.84 Å
I ×4; neighbours 3 O at 1.78–1.85 Å
O ×4; neighbours 1 I at 1.83 Å, 1 V at 2.20 Å
O ×4; neighbours 2 V at 1.68–2.06 Å, 1 Rb at 3.39 Å
O ×4; neighbours 1 I at 1.78 Å, 1 Rb at 2.83 Å
O ×4; neighbours 1 I at 1.84 Å, 1 V at 1.97 Å
O ×4; neighbours 1 I at 1.85 Å, 1 V at 1.97 Å, 1 Rb at 3.08 Å
O ×4; neighbours 1 I at 1.78 Å, 1 Rb at 3.16 Å
O ×4; neighbours 2 V at 1.68–2.07 Å
O ×4; neighbours 1 I at 1.85 Å, 1 V at 1.96 Å, 1 Rb at 3.07 Å
O ×4; neighbours 1 I at 1.82 Å, 1 V at 2.22 Å
O ×4; neighbours 1 V at 1.63 Å, 2 Rb at 3.03–3.41 Å
O ×4; neighbours 1 I at 1.78 Å, 1 Rb at 3.10 Å
O ×4; neighbours 1 V at 1.62 Å, 2 Rb at 2.99–3.61 Å
O ×4; neighbours 1 I at 1.84 Å, 1 V at 2.00 Å
Volume 288.2 Å³ per formula unit, formation energy −1.253 eV/atom

---

### Rb2In4O7
Space group P-31m (No. 162), 13 atoms in the conventional cell
Cell: a = 5.605 Å, c = 7.319 Å
Rb ×2; neighbours 9 O at 3.04–3.24 Å
In ×2; neighbours 4 O at 2.01–2.05 Å
In ×2; neighbours 6 O at 2.17 Å
O ×6; neighbours 3 In at 2.05–2.17 Å, 2 Rb at 3.04 Å
O ×1; neighbours 2 In at 2.01 Å, 6 Rb at 3.24 Å
Volume 199.1 Å³ per formula unit, formation energy −1.846 eV/atom
Same arrangement of atoms: Na2Fe4O7, Rb2Fe4O7, K2Fe4O7